Crystal structures of NaLiMg14O15 (calculated, machine-learned potential, ±20 kJ/mol)

A) Pmm2, 299.7 Å³ per formula unit, relative energy 37.4 kJ/mol; a = 4.197 Å, b = 8.490 Å, c = 8.411 Å
   Na: 5 O at 2.11–2.18 Å
   Li: 6 O at 2.07–2.29 Å
   Mg: 4 to 6 O at 1.88–2.39 Å
   O: 4 to 6 Mg at 1.88–2.39 Å, 0 to 2 Li at 2.07–2.29 Å, 0 to 2 Na at 2.11–2.18 Å
B) Pmm2, 299.7 Å³ per formula unit, relative energy 0.0 kJ/mol; a = 4.199 Å, b = 8.539 Å, c = 8.358 Å
   Na: 5 O at 2.10–2.22 Å
   Li: 6 O at 2.05–2.30 Å
   Mg: 4 to 6 O at 1.88–2.29 Å
   O: 4 to 6 Mg at 1.88–2.29 Å, 0 to 2 Li at 2.05–2.30 Å, 0 to 2 Na at 2.10–2.22 Å
C) Pmm2, 299.0 Å³ per formula unit, relative energy 8.4 kJ/mol; a = 4.213 Å, b = 8.439 Å, c = 8.410 Å
   Na: 6 O at 2.11–2.26 Å
   Li: 5 O at 1.91–2.13 Å
   Mg: 4 to 6 O at 1.90–2.40 Å
   O: 4 to 6 Mg at 1.90–2.40 Å, 0 to 2 Na at 2.11–2.26 Å, 0 to 2 Li at 1.91–2.13 Å

---

Crystal structures of NaLiMg6O7 (±2 kcal/mol)

a) P4mm, 150.9 Å³ per formula unit, relative energy 0.0 kcal/mol
   Na: 5 O at 2.09–2.15 Å
   Li: 5 O at 1.79–2.15 Å
   Mg: 4 to 6 O at 1.92–2.33 Å
   O: 0 to 2 Li at 1.79–2.15 Å, 0 to 2 Na at 2.09–2.15 Å, 4 to 6 Mg at 1.92–2.33 Å

b) P4mm, 151.0 Å³ per formula unit, relative energy 44.9 kcal/mol
   Na: 6 O at 2.11–2.25 Å
   Li: 6 O at 2.00–2.10 Å
   Mg: 4 to 6 O at 1.97–2.41 Å
   O: 0 to 2 Li at 2.00–2.10 Å, 4 to 6 Mg at 1.97–2.41 Å, 0 to 2 Na at 2.11–2.25 Å

c) P4mm, 153.4 Å³ per formula unit, relative energy 27.8 kcal/mol
   Na: 5 O at 2.12–2.15 Å
   Li: 6 O at 2.06–2.39 Å
   Mg: 4 to 6 O at 1.88–2.16 Å
   O: 0 to 2 Li at 2.06–2.39 Å, 2 to 5 Mg at 1.88–2.16 Å, 0 to 2 Na at 2.12–2.15 Å

d) P4mm, 153.1 Å³ per formula unit, relative energy 25.5 kcal/mol
   Na: 6 O at 2.12–2.30 Å
   Li: 5 O at 1.96–2.14 Å
   Mg: 4 to 6 O at 1.89–2.16 Å
   O: 2 to 5 Mg at 1.89–2.16 Å, 0 to 2 Li at 1.96–2.14 Å, 0 to 2 Na at 2.12–2.30 Å

---

Relaxed crystal structures (±3 kJ/mol per atom)

### Rb2Na2MgTi2O6
Space group P1 (No. 1), 13 atoms in the conventional cell
Cell: a = 5.751 Å, b = 6.280 Å, c = 6.285 Å, α = 88.67 °, β = 89.56 °, γ = 63.33 °
Rb ×1 at 0.3588 0.2229 0.3383; neighbours 7 O at 2.75–3.61 Å
Rb ×1 at 0.5544 0.8875 0.8868; neighbours 6 O at 2.85–3.07 Å
Na ×1 at 0.7896 0.3877 0.0547; neighbours 5 O at 2.18–2.73 Å
Na ×1 at 0.2492 0.5919 0.8202; neighbours 4 O at 2.28–2.45 Å
Mg ×1 at 0.5986 0.5936 0.4338; neighbours 5 O at 1.97–2.33 Å
Ti ×1 at 0.9453 0.1299 0.6701; neighbours 4 O at 1.87–2.00 Å
Ti ×1 at 0.0471 0.8642 0.2575; neighbours 5 O at 1.81–2.03 Å
O ×1 at 0.8327 0.7267 0.2931; neighbours 1 Ti at 1.81 Å, 1 Mg at 2.06 Å, 1 Na at 2.73 Å, 3 Rb at 2.93–3.26 Å
O ×1 at 0.8617 0.1951 0.3595; neighbours 2 Ti at 1.98–2.00 Å, 1 Na at 2.18 Å, 1 Mg at 2.33 Å, 2 Rb at 2.82–2.94 Å
O ×1 at 0.6734 0.4337 0.7154; neighbours 1 Ti at 1.87 Å, 1 Mg at 1.97 Å, 2 Na at 2.21–2.28 Å, 2 Rb at 2.85–3.61 Å
O ×1 at 0.9843 0.9914 0.9567; neighbours 2 Ti at 1.95–2.01 Å, 2 Na at 2.32–2.45 Å, 2 Rb at 2.86–3.07 Å
O ×1 at 0.2324 0.8468 0.5357; neighbours 2 Ti at 2.00–2.03 Å, 1 Mg at 2.10 Å, 1 Na at 2.35 Å, 2 Rb at 2.98–3.01 Å
O ×1 at 0.3724 0.6284 0.1782; neighbours 1 Ti at 1.86 Å, 1 Mg at 2.02 Å, 2 Na at 2.33–2.41 Å, 2 Rb at 2.75–2.91 Å
Volume 202.8 Å³ per formula unit, formation energy -2958 kJ/mol

---

### NaMgSO7
Space group P2_1/m (No. 11), 20 atoms in the conventional cell
Cell: a = 6.234 Å, b = 6.801 Å, c = 7.683 Å, β = 107.20 °
Na ×2 at 0.7861 0.2500 0.9110; neighbours 5 O at 2.19–2.75 Å
Mg ×2 at 0.5000 0.5000 0.5000; neighbours 4 O at 1.95–1.97 Å
S ×2 at 0.6445 0.7500 0.8684; neighbours 4 O at 1.44–1.50 Å
O ×4 at 0.6532 0.9279 0.7542; neighbours 1 S at 1.50 Å, 1 Mg at 1.97 Å, 1 Na at 2.52 Å
O ×2 at 0.8423 0.7500 0.0255; neighbours 1 S at 1.45 Å, 1 Na at 2.22 Å
O ×2 at 0.4361 0.7500 0.9145; neighbours 1 S at 1.44 Å, 1 Na at 2.19 Å
O ×2 at 0.6589 0.2500 0.5365; neighbours 2 Mg at 1.95 Å, 1 Na at 2.75 Å
O ×4 at 0.1694 0.1615 0.5916; neighbours 1 O at 1.20 Å
Volume 155.6 Å³ per formula unit, formation energy -1415 kJ/mol